Relaxed crystal structure (calculated, ±3 kJ/mol per atom)

Cs2LiScCl6
Space group Fm-3m (No. 225), 40 atoms in the conventional cell
Cell: a = 10.140 Å
Cs ×8 at 0.2500 0.2500 0.7500; neighbours 12 Cl at 3.59 Å
Li ×4 at 0.0000 0.5000 0.0000; neighbours 6 Cl at 2.59 Å
Sc ×4 at 0.0000 0.0000 0.0000; neighbours 6 Cl at 2.48 Å
Cl ×24 at 0.7448 0.5000 0.0000; neighbours 1 Sc at 2.48 Å, 1 Li at 2.59 Å, 4 Cs at 3.59 Å
Volume 260.7 Å³ per formula unit, formation energy -2347 kJ/mol
Same arrangement of atoms: Sr2SmUO6, Ba2YSbO6, Na2CuScCl6, Rb2LiSbBr6